# Polymorphs of NO (computed, ±7 meV/atom)

A) Pnma, 37.8 Å³ per formula unit, energy above the lowest 33 meV/atom
   N: 1 O at 1.15 Å
   O: 1 N at 1.15 Å

B) Pnma, 37.9 Å³ per formula unit, energy above the lowest 33 meV/atom
   N: 1 O at 1.15 Å
   O: 1 N at 1.15 Å

C) Pnma, 24.0 Å³ per formula unit, energy above the lowest 0 meV/atom
   N: 1 O at 1.15 Å
   O: 1 N at 1.15 Å

---

# L3NO3, L = Al, Ga and In, space group R-3m (No. 166) (±3 kJ/mol per atom)

| compound | a (Å) | c (Å) | volume per formula unit (Å³) | energy of formation (kJ/mol) |
| --- | --- | --- | --- | --- |
| Al3NO3 | 5.598 | 13.908 | 62.9 | -1961 |
| Ga3NO3 | 5.823 | 14.505 | 71.0 | -1196 |
| In3NO3 | 6.394 | 15.928 | 94.0 | -906 |

---

# Crystal structures (±0.03 eV/atom)

### PbN2S2O8
Space group C2 (No. 5), 26 atoms in the conventional cell
Cell: a = 7.804 Å, b = 5.932 Å, c = 9.402 Å, β = 99.24 °
Pb ×2 at 0.0000 0.0568 0.0000
S ×4 at 0.0514 0.4822 0.7994
N ×4 at 0.4434 0.5292 0.4570
O ×4 at 0.1825 0.4145 0.9226
O ×4 at 0.1308 0.5106 0.6639
O ×4 at 0.9958 0.7169 0.8088
O ×4 at 0.9129 0.3179 0.7805
Volume 214.8 Å³ per formula unit, formation energy -0.925 eV/atom

---

### Pb2N2SeO9
Space group Pmn2_1 (No. 31), 28 atoms in the conventional cell
Cell: a = 5.446 Å, b = 10.152 Å, c = 7.218 Å
Pb ×2 at 0.0000 0.3457 0.8920
Pb ×2 at 0.0000 0.9753 0.0694
Se ×2 at 0.0000 0.8196 0.6342
N ×2 at 0.0000 0.4970 0.2685
N ×2 at 0.5000 0.7772 0.0061
O ×2 at 0.0000 0.9682 0.7415
O ×4 at 0.7579 0.8429 0.4873
O ×2 at 0.0000 0.5932 0.3764
O ×4 at 0.8008 0.4493 0.2134
O ×2 at 0.0000 0.1525 0.3662
O ×4 at 0.6991 0.7420 0.0792
Volume 199.5 Å³ per formula unit, formation energy -0.753 eV/atom

---

### Pb2N2SeO8
Space group Pmn2_1 (No. 31), 26 atoms in the conventional cell
Cell: a = 5.494 Å, b = 10.288 Å, c = 6.728 Å
Pb ×2 at 0.5000 0.9829 0.7671
Pb ×2 at 0.5000 0.3305 0.4996
Se ×2 at 0.0000 0.1855 0.7963
N ×2 at 0.0000 0.4853 0.3735
N ×2 at 0.0000 0.8163 0.5936
O ×4 at 0.6921 0.2210 0.1764
O ×2 at 0.0000 0.3809 0.4685
O ×2 at 0.0000 0.0404 0.9156
O ×4 at 0.1976 0.5370 0.3246
O ×4 at 0.2582 0.8434 0.1421
Volume 190.1 Å³ per formula unit, formation energy -0.739 eV/atom

---

### PdN6O14
Space group P2_1/c (No. 14), 42 atoms in the conventional cell
Cell: a = 8.033 Å, b = 7.288 Å, c = 9.061 Å, β = 99.23 °
Pd ×2 at 0.0000 0.0000 0.5000
N ×4 at 0.2781 0.0568 0.1379
N ×4 at 0.3159 0.8505 0.4676
N ×4 at 0.8185 0.9366 0.2086
O ×4 at 0.2980 0.7826 0.5881
O ×4 at 0.8390 0.8674 0.3434
O ×4 at 0.4423 0.8313 0.4090
O ×4 at 0.4051 0.0715 0.1925
O ×4 at 0.9108 0.0579 0.1777
O ×4 at 0.1958 0.9508 0.3946
O ×4 at 0.7004 0.8700 0.1196
Volume 261.8 Å³ per formula unit, formation energy -0.167 eV/atom

---

### PdN2O6
Space group P2_1/c (No. 14), 18 atoms in the conventional cell
Cell: a = 4.685 Å, b = 5.861 Å, c = 8.121 Å, β = 107.82 °
Pd ×2 at 0.0000 0.0000 0.0000
N ×4 at 0.7120 0.3157 0.1739
O ×4 at 0.6744 0.1928 0.0399
O ×4 at 0.9699 0.3077 0.2893
O ×4 at 0.5090 0.4318 0.1880
Volume 106.2 Å³ per formula unit, formation energy -0.268 eV/atom

---

### PdN3SO3
Space group P1 (No. 1), 32 atoms in the conventional cell
Cell: a = 6.945 Å, b = 7.945 Å, c = 9.634 Å, α = 69.27 °, β = 89.62 °, γ = 83.46 °
Pd ×1 at 0.8556 0.6896 0.9889
Pd ×1 at 0.6110 0.7511 0.5199
Pd ×1 at 0.0671 0.3106 0.0075
Pd ×1 at 0.4724 0.2117 0.4526
S ×1 at 0.2832 0.6398 0.3691
S ×1 at 0.1680 0.6273 0.8396
S ×1 at 0.7548 0.3270 0.6540
S ×1 at 0.7154 0.3959 0.1446
N ×1 at 0.4698 0.9945 0.9847
N ×1 at 0.1904 0.1028 0.4182
N ×1 at 0.5879 0.8993 0.9697
N ×1 at 0.0592 0.0365 0.4541
N ×1 at 0.1088 0.5437 0.0185
N ×1 at 0.3711 0.6706 0.5197
N ×1 at 0.6958 0.5082 0.9717
N ×1 at 0.7084 0.3022 0.4908
N ×1 at 0.0457 0.0551 0.0050
N ×1 at 0.4068 0.0984 0.6556
N ×1 at 0.0077 0.9228 0.0114
N ×1 at 0.6205 0.9882 0.4538
O ×1 at 0.2780 0.4398 0.4356
O ×1 at 0.1942 0.4532 0.8121
O ×1 at 0.8029 0.5174 0.5958
O ×1 at 0.7832 0.5393 0.1978
O ×1 at 0.0912 0.7353 0.3444
O ×1 at 0.3305 0.7250 0.8137
O ×1 at 0.9268 0.2015 0.7087
O ×1 at 0.5368 0.3299 0.2085
O ×1 at 0.4117 0.6938 0.2485
O ×1 at 0.9808 0.7450 0.7777
O ×1 at 0.5914 0.3045 0.7470
O ×1 at 0.8730 0.2399 0.1808
Volume 123.4 Å³ per formula unit, formation energy 0.039 eV/atom

---

### Pr2N12O27
Space group P4_332 (No. 212), 164 atoms in the conventional cell
Cell: a = 13.629 Å
Pr ×8 at 0.0624 0.5624 0.9376
N ×12 at 0.2108 0.9608 0.8750
N ×12 at 0.0223 0.7723 0.8750
N ×24 at 0.8607 0.9184 0.4317
O ×12 at 0.9554 0.7054 0.8750
O ×24 at 0.1502 0.4977 0.6446
O ×24 at 0.1821 0.1591 0.7757
O ×24 at 0.0774 0.2686 0.8158
O ×24 at 0.0774 0.1284 0.8925
Volume 632.9 Å³ per formula unit, formation energy -0.200 eV/atom

---

### Pr6N8O33
Space group P1 (No. 1), 47 atoms in the conventional cell
Cell: a = 8.754 Å, b = 8.886 Å, c = 8.942 Å, α = 62.93 °, β = 83.17 °, γ = 80.70 °
Pr ×1 at 0.7408 0.2347 0.2020
Pr ×1 at 0.2693 0.7068 0.8509
Pr ×1 at 0.4256 0.5919 0.2349
Pr ×1 at 0.5341 0.4099 0.7743
Pr ×1 at 0.3278 0.2548 0.1710
Pr ×1 at 0.6731 0.7915 0.8087
N ×1 at 0.5223 0.8849 0.2806
N ×1 at 0.4702 0.1231 0.7003
N ×1 at 0.0528 0.1832 0.0458
N ×1 at 0.9515 0.8250 0.9569
N ×1 at 0.8311 0.8792 0.4667
N ×1 at 0.1789 0.0889 0.5127
N ×1 at 0.2177 0.6477 0.5006
N ×1 at 0.7612 0.3665 0.5138
O ×1 at 0.4861 0.3171 0.2883
O ×1 at 0.4866 0.6782 0.7229
O ×1 at 0.1857 0.1391 0.0080
O ×1 at 0.8193 0.8852 0.9822
O ×1 at 0.1466 0.6827 0.6093
O ×1 at 0.8407 0.3242 0.4135
O ×1 at 0.5515 0.9889 0.3286
O ×1 at 0.4530 0.0205 0.6467
O ×1 at 0.5528 0.2301 0.0218
O ×1 at 0.4266 0.7743 0.9758
O ×1 at 0.7475 0.4771 0.8953
O ×1 at 0.2568 0.5284 0.1286
O ×1 at 0.0337 0.2537 0.1475
O ×1 at 0.9672 0.7402 0.8694
O ×1 at 0.1611 0.6739 0.3695
O ×1 at 0.8116 0.3557 0.6424
O ×1 at 0.6946 0.5569 0.1143
O ×1 at 0.3105 0.4402 0.8918
O ×1 at 0.6129 0.7557 0.3000
O ×1 at 0.3724 0.2429 0.6899
O ×1 at 0.0685 0.8423 0.0078
O ×1 at 0.9361 0.1636 0.9956
O ×1 at 0.6244 0.5082 0.0058
O ×1 at 0.3965 0.9116 0.2137
O ×1 at 0.5969 0.1018 0.7690
O ×1 at 0.7821 0.9965 0.5145
O ×1 at 0.1705 0.2464 0.4408
O ×1 at 0.8811 0.9241 0.3200
O ×1 at 0.1365 0.0092 0.6627
O ×1 at 0.3609 0.5820 0.5167
O ×1 at 0.6167 0.4215 0.4909
O ×1 at 0.8208 0.7303 0.5691
O ×1 at 0.2352 0.0089 0.4282
Volume 610.4 Å³ per formula unit, formation energy -1.333 eV/atom

---

# ZN3O9, Z = La, Pr, Nd and Sm, space group R-3c (No. 167)

LaN3O9: a 17.461 Å; c 14.499 Å; volume per formula unit 159.5 Å³; Z–O distance 2.59 Å; formation energy from the elements −1.039 eV/atom. PrN3O9: a 17.228 Å; c 14.442 Å; volume per formula unit 154.7 Å³; Z–O distance 2.55 Å; formation energy from the elements −1.016 eV/atom. NdN3O9: a 17.159 Å; c 14.428 Å; volume per formula unit 153.3 Å³; Z–O distance 2.53 Å; formation energy from the elements −1.017 eV/atom. SmN3O9: a 17.054 Å; c 14.410 Å; volume per formula unit 151.2 Å³; Z–O distance 2.51 Å; formation energy from the elements −1.009 eV/atom.